## Crystal structures (computed, machine-learned potential, ±1.2 kcal/mol per atom)

### Fe2Ti3P6TeO24
Space group R3 (No. 146), 108 atoms in the conventional cell
Cell: a = 8.671 Å, c = 20.774 Å
Ti ×3 at 0.3333 0.6667 0.8104; neighbours 6 O at 1.98–2.07 Å
Ti ×3 at 0.3333 0.6667 0.0200; neighbours 6 O at 1.86–2.02 Å
Ti ×3 at 0.3333 0.6667 0.3093; neighbours 6 O at 1.97–2.07 Å
Fe ×3 at 0.3333 0.6667 0.6711; neighbours 6 O at 2.14–2.20 Å
Fe ×3 at 0.3333 0.6667 0.1667; neighbours 6 O at 2.20–2.22 Å
Te ×3 at 0.3333 0.6667 0.5210; neighbours 6 O at 2.04–2.25 Å
P ×9 at 0.2903 0.2941 0.2501; neighbours 4 O at 1.50–1.55 Å
P ×9 at 0.6626 0.6337 0.0808; neighbours 4 O at 1.50–1.55 Å
O ×9 at 0.3537 0.4926 0.9752; neighbours 1 P at 1.54 Å, 1 Ti at 1.86 Å
O ×9 at 0.8303 0.8174 0.0764; neighbours 1 P at 1.53 Å, 1 Ti at 2.07 Å, 1 Fe at 2.14 Å
O ×9 at 0.6571 0.5394 0.1446; neighbours 1 P at 1.54 Å, 1 Te at 2.04 Å
O ×9 at 0.4992 0.6596 0.0866; neighbours 1 P at 1.55 Å, 1 Ti at 2.02 Å, 1 Fe at 2.22 Å
O ×9 at 0.2077 0.1916 0.1893; neighbours 1 P at 1.50 Å, 1 Ti at 1.98 Å
O ×9 at 0.4740 0.3116 0.2645; neighbours 1 P at 1.55 Å, 1 Fe at 2.20 Å, 1 Te at 2.25 Å
O ×9 at 0.3134 0.4806 0.2426; neighbours 1 P at 1.53 Å, 1 Ti at 2.07 Å, 1 Fe at 2.20 Å
O ×9 at 0.5344 0.6760 0.3571; neighbours 1 P at 1.50 Å, 1 Ti at 1.97 Å
Volume 450.9 Å³ per formula unit, formation energy -2032 kcal/mol

### CaH12B2O10
Space group P2/c (No. 13), 50 atoms in the conventional cell
Cell: a = 7.909 Å, b = 6.565 Å, c = 7.923 Å, β = 104.17 °
Ca ×2 at 0.0000 0.9676 0.7500; neighbours 8 O at 2.37–2.59 Å
B ×4 at 0.8176 0.2726 0.9309; neighbours 4 O at 1.46–1.49 Å
H ×4 at 0.3673 0.6721 0.5775; neighbours 1 O at 0.98 Å
H ×4 at 0.3765 0.9068 0.5976; neighbours 1 O at 0.98 Å
H ×4 at 0.3506 0.2320 0.4146; neighbours 1 O at 0.98 Å
H ×4 at 0.3365 0.1652 0.8026; neighbours 1 O at 0.97 Å
H ×4 at 0.7872 0.4854 0.2542; neighbours 1 O at 0.97 Å
H ×4 at 0.0826 0.3376 0.0121; neighbours 1 O at 0.98 Å
O ×4 at 0.7745 0.7484 0.5994; neighbours 1 H at 0.98 Å, 1 B at 1.46 Å, 1 Ca at 2.37 Å
O ×4 at 0.9930 0.7772 0.0343; neighbours 1 H at 0.98 Å, 1 B at 1.49 Å, 2 Ca at 2.38–2.59 Å
O ×4 at 0.4210 0.2069 0.0414; neighbours 2 H at 0.98 Å
O ×4 at 0.7757 0.4799 0.8697; neighbours 1 H at 0.97 Å, 1 B at 1.46 Å
O ×4 at 0.7323 0.1145 0.8083; neighbours 1 H at 0.97 Å, 1 B at 1.47 Å, 1 Ca at 2.47 Å
Volume 199.4 Å³ per formula unit, formation energy -964 kcal/mol


## Crystal structures (±0.05 eV/atom)

### TcH4NO4
Space group I4_1/a (No. 88), 40 atoms in the conventional cell, origin choice 2
Cell: a = 5.934 Å, c = 12.422 Å
Tc ×4 at 0.0000 0.7500 0.3750; neighbours 4 O at 1.72 Å
H ×16 at 0.9560 0.6174 0.8266; neighbours 1 N at 1.02 Å
N ×4 at 0.5000 0.7500 0.6250; neighbours 4 H at 1.02 Å
O ×16 at 0.8761 0.4529 0.7039; neighbours 1 Tc at 1.72 Å
Volume 109.4 Å³ per formula unit, formation energy -0.965 eV/atom

### MgFe2O2F2
Space group P2/m (No. 10), 7 atoms in the conventional cell
Cell: a = 5.371 Å, b = 2.944 Å, c = 5.679 Å, β = 115.03 °
Mg ×1 at 0.5000 0.0000 0.0000; neighbours 2 F at 1.97 Å, 4 O at 2.12 Å
Fe ×1 at 0.0000 0.5000 0.0000; neighbours 2 O at 2.05 Å, 4 F at 2.10 Å
Fe ×1 at 0.5000 0.0000 0.5000; neighbours 4 O at 2.05 Å
O ×2 at 0.5838 0.5000 0.7753; neighbours 3 Fe at 2.05 Å, 2 Mg at 2.12 Å
F ×2 at 0.0992 0.0000 0.7910; neighbours 1 Mg at 1.97 Å, 2 Fe at 2.10 Å
Volume 81.4 Å³ per formula unit, formation energy -2.275 eV/atom